Crystal structures (computed, from a machine-learned potential, ±1.2 kcal/mol per atom)

### Na3Hf2Ta2Si3P3O24
Space group P1 (No. 1), 111 atoms in the conventional cell
Cell: a = 8.796 Å, b = 8.830 Å, c = 22.252 Å, α = 90.23 °, β = 90.16 °, γ = 119.76 °
Na: neighbours 6 to 8 O at 2.32–3.05 Å
Hf: neighbours 6 O at 1.94–2.22 Å
Ta: neighbours 6 O at 1.88–2.08 Å
Si: neighbours 4 O at 1.59–1.66 Å
P: neighbours 4 O at 1.51–1.54 Å
O: neighbours 0 to 1 P at 1.51–1.54 Å, 0 to 1 Ta at 1.88–2.08 Å, 0 to 1 Si at 1.59–1.66 Å, 0 to 2 Na at 2.32–3.05 Å, 0 to 1 Hf at 1.94–2.22 Å
Volume 500.1 Å³ per formula unit, formation energy -2588 kcal/mol

### Cs2LiFeC6N6
Space group R-3m (No. 166), 48 atoms in the conventional cell
Cell: a = 7.458 Å, c = 17.861 Å
Cs ×6; neighbours 12 N at 3.63–3.77 Å
Li ×3; neighbours 6 N at 2.15 Å
Fe ×3; neighbours 6 C at 1.92 Å
C ×18; neighbours 1 N at 1.17 Å, 1 Fe at 1.92 Å
N ×18; neighbours 1 C at 1.17 Å, 1 Li at 2.15 Å, 4 Cs at 3.63–3.77 Å
Volume 286.8 Å³ per formula unit, formation energy -70 kcal/mol

### LaAlGe2O7
Space group P2_1/c (No. 14), 44 atoms in the conventional cell
Cell: a = 7.276 Å, b = 6.546 Å, c = 12.799 Å, β = 117.47 °
La ×4; neighbours 9 O at 2.39–2.73 Å
Al ×4; neighbours 5 O at 1.78–1.93 Å
Ge ×4; neighbours 4 O at 1.70–1.77 Å
Ge ×4; neighbours 4 O at 1.74–1.80 Å
O ×4; neighbours 1 Ge at 1.74 Å, 1 Al at 1.78 Å, 1 La at 2.58 Å
O ×4; neighbours 1 Ge at 1.70 Å, 2 La at 2.39–2.47 Å
O ×4; neighbours 1 Ge at 1.74 Å, 1 Al at 1.93 Å, 1 La at 2.52 Å
O ×4; neighbours 2 Ge at 1.77–1.80 Å, 1 La at 2.65 Å
O ×4; neighbours 1 Ge at 1.73 Å, 1 Al at 1.78 Å, 1 La at 2.39 Å
O ×4; neighbours 1 Ge at 1.77 Å, 1 Al at 1.83 Å, 2 La at 2.55–2.73 Å
O ×4; neighbours 1 Ge at 1.74 Å, 1 Al at 1.93 Å, 1 La at 2.69 Å
Volume 135.2 Å³ per formula unit, formation energy -714 kcal/mol

### CrNiCu4Sn2
Space group R-3m (No. 166), 24 atoms in the conventional cell
Cell: a = 4.313 Å, c = 21.133 Å
Cr ×3; neighbours 8 Cu at 2.67–2.70 Å, 6 Sn at 3.05 Å
Cu ×6; neighbours 1 Ni at 2.56 Å, 4 Sn at 2.61–2.72 Å, 3 Cr at 2.67 Å, 6 Cu at 3.03–3.15 Å
Cu ×6; neighbours 4 Sn at 2.59–2.66 Å, 3 Ni at 2.62 Å, 1 Cr at 2.70 Å, 6 Cu at 2.99–3.03 Å
Ni ×3; neighbours 8 Cu at 2.56–2.62 Å, 6 Sn at 3.05 Å
Sn ×6; neighbours 8 Cu at 2.59–2.72 Å, 3 Cr at 3.05 Å, 3 Ni at 3.05 Å
Volume 113.5 Å³ per formula unit, formation energy 7 kcal/mol

---

Polymorphs of HfTaNO3 (±4 kJ/mol)

A) Pm, 64.1 Å³ per formula unit, relative energy 45.6 kJ/mol; a = 3.751 Å, b = 3.358 Å, c = 5.091 Å, β = 91.0 °
   Hf (0.054, 0.500, 0.229): 5 O at 2.08–2.20 Å, 2 N at 2.24 Å
   Ta (0.571, 0.000, 0.769): 2 N at 1.98–2.15 Å, 5 O at 2.03–2.20 Å
   N (0.049, 0.000, 0.939): 2 Ta at 1.98–2.15 Å, 2 Hf at 2.24 Å
   O (0.409, 0.500, 0.577): 2 Ta at 2.03 Å, 1 Hf at 2.20 Å
   O (0.868, 0.000, 0.437): 1 Ta at 2.04 Å, 2 Hf at 2.11 Å
   O (0.549, 0.500, 0.049): 2 Hf at 2.08 Å, 2 Ta at 2.20 Å
B) P2_1, 66.4 Å³ per formula unit, relative energy 0.0 kJ/mol; a = 5.032 Å, b = 5.082 Å, c = 5.256 Å, β = 99.0 °
   Hf (0.718, 0.463, 0.537): 5 O at 2.04–2.20 Å, 2 N at 2.25–2.28 Å
   Ta (0.712, 0.054, 0.037): 5 O at 1.94–2.18 Å, 2 N at 2.04 Å
   N (0.447, 0.267, 0.211): 2 Ta at 2.04 Å, 2 Hf at 2.25–2.28 Å
   O (0.942, 0.306, 0.898): 2 Ta at 1.94–2.13 Å, 1 Hf at 2.20 Å
   O (0.076, 0.657, 0.605): 2 Hf at 2.04–2.07 Å, 1 Ta at 2.08 Å
   O (0.554, 0.754, 0.270): 2 Hf at 2.12 Å, 2 Ta at 2.18 Å